Crystal structure (calculated, from a machine-learned potential, ±3 kJ/mol per atom)

### BaBi4I2O4
Space group C2/m (No. 12), 22 atoms in the conventional cell
Cell: a = 5.687 Å, b = 5.697 Å, c = 16.746 Å, β = 94.22 °
Ba ×2 at 0.5000 0.0000 0.5000
Bi ×4 at 0.0361 0.0000 0.6615
Bi ×4 at 0.7302 0.0000 0.0511
I ×4 at 0.3990 0.0000 0.1812
O ×8 at 0.7269 0.7501 0.3920
Volume 270.6 Å³ per formula unit, formation energy -1155 kJ/mol


Crystal structure (±0.03 eV/atom)

### BaBi2I2O2
Space group Cm (No. 8), 14 atoms in the conventional cell
Cell: a = 27.371 Å, b = 3.687 Å, c = 3.975 Å, β = 93.25 °
Ba ×2 at 0.2213 0.5000 0.4433
Bi ×2 at 0.6070 0.5000 0.8342
Bi ×2 at 0.3272 0.0000 0.1912
I ×2 at 0.4128 0.0000 0.8103
I ×2 at 0.5192 0.5000 0.3783
O ×2 at 0.2570 0.0000 0.9109
O ×2 at 0.6568 0.5000 0.4319
Volume 200.3 Å³ per formula unit, formation energy -1.099 eV/atom